## Relaxed crystal structures (computed, ±0.7 kcal/mol per atom)

RbVBr3
Space group P6_3cm (No. 185), 30 atoms in the conventional cell
Cell: a = 12.717 Å, c = 6.290 Å
Rb ×6 at 0.3342 0.0000 0.7796; neighbours 12 Br at 3.58–4.05 Å
V ×2 at 0.0000 0.0000 0.4853; neighbours 6 Br at 2.62 Å
V ×4 at 0.6667 0.3333 0.5543; neighbours 6 Br at 2.62 Å
Br ×12 at 0.3329 0.8312 0.3046; neighbours 2 V at 2.62 Å, 4 Rb at 3.67–3.93 Å
Br ×6 at 0.1646 0.1646 0.7347; neighbours 2 V at 2.62 Å, 4 Rb at 3.58–4.05 Å
Volume 146.8 Å³ per formula unit, formation energy -179 kcal/mol

Rb3V2Br9
Space group P6_3/mmc (No. 194), 28 atoms in the conventional cell
Cell: a = 7.309 Å, c = 18.427 Å
Rb ×4 at 0.3333 0.6667 0.0700; neighbours 12 Br at 3.58–3.98 Å
Rb ×2 at 0.0000 0.0000 0.7500; neighbours 12 Br at 3.66–3.67 Å
V ×4 at 0.6667 0.3333 0.1590; neighbours 6 Br at 2.45–2.62 Å
Br ×12 at 0.6613 0.8307 0.9118; neighbours 1 V at 2.45 Å, 4 Rb at 3.58–3.67 Å
Br ×6 at 0.5075 0.4925 0.2500; neighbours 2 V at 2.62 Å, 4 Rb at 3.66–3.98 Å
Volume 426.3 Å³ per formula unit, formation energy -491 kcal/mol

RbW3Br7
Space group C2/c (No. 15), 88 atoms in the conventional cell
Cell: a = 20.196 Å, b = 15.206 Å, c = 9.790 Å, β = 116.60 °
Rb ×4 at 0.0000 0.4282 0.2500; neighbours 8 Br at 3.37–4.04 Å
Rb ×4 at 0.0000 0.0000 0.0000; neighbours 8 Br at 3.27–4.01 Å
W ×8 at 0.3028 0.3546 0.0528; neighbours 5 Br at 2.61–2.63 Å, 4 W at 2.63 Å
W ×8 at 0.2102 0.2760 0.1345; neighbours 5 Br at 2.59–2.63 Å, 4 W at 2.63 Å
W ×8 at 0.8289 0.6924 0.1563; neighbours 5 Br at 2.61–2.64 Å, 4 W at 2.63 Å
Br ×8 at 0.9209 0.7723 0.0724; neighbours 3 W at 2.62–2.64 Å, 1 Rb at 4.01 Å
Br ×8 at 0.7363 0.6152 0.2360; neighbours 3 W at 2.60 Å
Br ×8 at 0.1838 0.4373 0.0289; neighbours 3 W at 2.61–2.63 Å, 1 Rb at 4.04 Å
Br ×8 at 0.8425 0.8220 0.3432; neighbours 3 W at 2.62–2.63 Å, 1 Rb at 3.93 Å
Br ×8 at 0.3766 0.5032 0.1305; neighbours 1 W at 2.62 Å, 2 Rb at 3.27–3.35 Å
Br ×8 at 0.1561 0.3124 0.3228; neighbours 1 W at 2.59 Å, 1 Rb at 3.40 Å
Br ×8 at 0.9383 0.6090 0.3731; neighbours 1 W at 2.61 Å, 2 Rb at 3.37–3.45 Å
Volume 336.0 Å³ per formula unit, formation energy -204 kcal/mol

Rb3YBr6
Space group Fm-3m (No. 225), 40 atoms in the conventional cell
Cell: a = 11.815 Å
Rb ×8 at 0.2500 0.7500 0.2500; neighbours 12 Br at 4.18 Å
Rb ×4 at 0.0000 0.0000 0.5000; neighbours 6 Br at 3.15 Å
Y ×4 at 0.5000 0.0000 0.5000; neighbours 6 Br at 2.75 Å
Br ×24 at 0.2330 0.0000 0.0000; neighbours 1 Y at 2.75 Å, 5 Rb at 3.15–4.18 Å
Volume 412.3 Å³ per formula unit, formation energy -469 kcal/mol